# Relaxed crystal structures (calculated, machine-learned potential, ±4 kJ/mol per atom)

### NiP3O9
Space group P-1 (No. 2), 26 atoms in the conventional cell
Cell: a = 6.460 Å, b = 6.905 Å, c = 7.302 Å, α = 75.67 °, β = 86.32 °, γ = 88.70 °
Ni ×2; neighbours 6 O at 1.99–2.11 Å
P ×2; neighbours 4 O at 1.47–1.62 Å
P ×2; neighbours 4 O at 1.49–1.56 Å
P ×2; neighbours 4 O at 1.46–1.62 Å
O ×2; neighbours 1 P at 1.47 Å, 1 Ni at 2.00 Å
O ×2; neighbours 1 P at 1.47 Å, 1 Ni at 2.02 Å
O ×2; neighbours 1 P at 1.49 Å, 1 Ni at 2.06 Å
O ×2; neighbours 1 P at 1.50 Å, 2 Ni at 2.07–2.11 Å
O ×2; neighbours 2 P at 1.56–1.62 Å
O ×2; neighbours 2 P at 1.58–1.60 Å
O ×2; neighbours 2 P at 1.56–1.62 Å
O ×2; neighbours 1 P at 1.46 Å, 1 Ni at 1.99 Å
O ×2; neighbours 1 P at 1.53 Å
Volume 157.5 Å³ per formula unit, formation energy -2562 kJ/mol

### ZrU9O20
Space group P-1 (No. 2), 30 atoms in the conventional cell
Cell: a = 6.617 Å, b = 7.642 Å, c = 8.542 Å, α = 102.92 °, β = 97.42 °, γ = 106.78 °
Zr ×1; neighbours 8 O at 2.25–2.26 Å
U ×1; neighbours 8 O at 2.32–2.37 Å
U ×2; neighbours 8 O at 2.33–2.38 Å
U ×2; neighbours 8 O at 2.33–2.38 Å
U ×2; neighbours 8 O at 2.33–2.38 Å
U ×2; neighbours 8 O at 2.33–2.38 Å
O ×2; neighbours 1 Zr at 2.26 Å, 3 U at 2.35 Å
O ×2; neighbours 4 U at 2.33 Å
O ×2; neighbours 1 Zr at 2.25 Å, 3 U at 2.34–2.37 Å
O ×2; neighbours 1 Zr at 2.25 Å, 3 U at 2.35 Å
O ×2; neighbours 4 U at 2.33–2.38 Å
O ×2; neighbours 4 U at 2.33–2.38 Å
O ×2; neighbours 4 U at 2.32–2.38 Å
O ×2; neighbours 1 Zr at 2.25 Å, 3 U at 2.34–2.38 Å
O ×2; neighbours 4 U at 2.33–2.37 Å
O ×2; neighbours 4 U at 2.33 Å
Volume 394.3 Å³ per formula unit, formation energy -10849 kJ/mol